Relaxed crystal structures (calculated, machine-learned potential, ±0.03 eV/atom)

### Mg2Fe7O12
Space group C2/c (No. 15), 84 atoms in the conventional cell
Cell: a = 8.353 Å, b = 8.361 Å, c = 13.194 Å, β = 108.25 °
Mg ×8 at 0.4169 0.7483 0.8336; neighbours 6 O at 2.05–2.07 Å
Fe ×4 at 0.5000 0.1266 0.7500; neighbours 4 O at 1.88–1.91 Å
Fe ×8 at 0.1682 0.1323 0.0852; neighbours 4 O at 1.88–1.91 Å
Fe ×4 at 0.2500 0.2500 0.5000; neighbours 6 O at 2.06–2.11 Å
Fe ×8 at 0.1663 0.9989 0.8340; neighbours 6 O at 1.99–2.04 Å
Fe ×4 at 0.5000 0.0000 0.5000; neighbours 6 O at 2.00–2.04 Å
O ×8 at 0.2544 0.0027 0.9961; neighbours 4 Fe at 1.90–2.11 Å
O ×8 at 0.9214 0.9989 0.3285; neighbours 3 Fe at 1.91–2.04 Å, 1 Mg at 2.07 Å
O ×8 at 0.5884 0.9957 0.6615; neighbours 3 Fe at 1.91–2.03 Å, 1 Mg at 2.07 Å
O ×8 at 0.4953 0.7612 0.9976; neighbours 3 Fe at 1.88–2.06 Å, 1 Mg at 2.06 Å
O ×8 at 0.6599 0.2635 0.3295; neighbours 2 Fe at 1.88–1.99 Å, 2 Mg at 2.05 Å
O ×8 at 0.3288 0.2598 0.6652; neighbours 3 Fe at 1.88–2.07 Å, 1 Mg at 2.06 Å
Volume 218.8 Å³ per formula unit, formation energy -1.971 eV/atom

### MgFe2O4
Space group C2/m (No. 12), 28 atoms in the conventional cell
Cell: a = 14.647 Å, b = 2.877 Å, c = 9.007 Å, β = 123.89 °
Mg ×4 at 0.3183 0.0000 0.3344; neighbours 5 O at 2.02–2.07 Å
Fe ×4 at 0.1010 0.5000 0.2975; neighbours 5 O at 1.86–2.03 Å
Fe ×4 at 0.6507 0.5000 0.9880; neighbours 6 O at 1.91–2.15 Å
O ×4 at 0.3507 0.5000 0.7906; neighbours 3 Fe at 1.96–2.01 Å, 1 Mg at 2.07 Å
O ×4 at 0.9486 0.5000 0.1404; neighbours 3 Fe at 1.86–1.91 Å
O ×4 at 0.1304 0.0000 0.4784; neighbours 2 Mg at 2.02 Å, 2 Fe at 2.03 Å
O ×4 at 0.2789 0.5000 0.1459; neighbours 3 Fe at 1.98–2.15 Å, 2 Mg at 2.05 Å
Volume 78.8 Å³ per formula unit, formation energy -2.007 eV/atom

### MgFe11O18
Space group P1 (No. 1), 30 atoms in the conventional cell
Cell: a = 5.375 Å, b = 7.341 Å, c = 8.695 Å, α = 113.16 °, β = 104.87 °, γ = 95.81 °
Mg ×1 at 0.7185 0.1446 0.0013; neighbours 6 O at 1.98–2.18 Å
Fe ×1 at 0.7120 0.6503 0.0026; neighbours 6 O at 1.93–2.14 Å
Fe ×1 at 0.2919 0.8583 0.9987; neighbours 6 O at 1.93–2.21 Å
Fe ×1 at 0.6175 0.1839 0.6674; neighbours 6 O at 1.93–2.10 Å
Fe ×1 at 0.0418 0.4784 0.6670; neighbours 6 O at 1.93–2.09 Å
Fe ×1 at 0.3038 0.3479 0.0004; neighbours 6 O at 1.80–2.13 Å
Fe ×1 at 0.9533 0.0211 0.3303; neighbours 6 O at 1.92–2.11 Å
Fe ×1 at 0.0334 0.9803 0.6650; neighbours 6 O at 1.94–2.10 Å
Fe ×1 at 0.3883 0.3136 0.3368; neighbours 6 O at 1.92–2.14 Å
Fe ×1 at 0.6226 0.6904 0.6675; neighbours 6 O at 1.91–2.12 Å
Fe ×1 at 0.3730 0.8115 0.3336; neighbours 6 O at 1.93–2.10 Å
Fe ×1 at 0.9623 0.5237 0.3369; neighbours 6 O at 1.91–2.19 Å
O ×1 at 0.3945 0.6518 0.7971; neighbours 4 Fe at 1.93–2.14 Å
O ×1 at 0.5836 0.3547 0.9002; neighbours 3 Fe at 1.93–1.99 Å, 1 Mg at 2.16 Å
O ×1 at 0.9360 0.6873 0.8711; neighbours 4 Fe at 1.93–2.12 Å
O ×1 at 0.0680 0.3152 0.4322; neighbours 4 Fe at 1.94–2.09 Å
O ×1 at 0.7242 0.9791 0.7594; neighbours 3 Fe at 1.91–2.03 Å, 1 Mg at 1.98 Å
O ×1 at 0.0310 0.2876 0.7687; neighbours 4 Fe at 1.93–2.10 Å
O ×1 at 0.6309 0.3799 0.5680; neighbours 4 Fe at 1.93–2.11 Å
O ×1 at 0.2881 0.0558 0.9005; neighbours 3 Fe at 1.95–1.97 Å, 1 Mg at 2.18 Å
O ×1 at 0.2630 0.0185 0.5349; neighbours 4 Fe at 1.93–2.11 Å
O ×1 at 0.7265 0.9814 0.4596; neighbours 4 Fe at 1.93–2.10 Å
O ×1 at 0.6953 0.9441 0.1031; neighbours 3 Fe at 1.92–2.05 Å, 1 Mg at 2.00 Å
O ×1 at 0.3727 0.6207 0.4361; neighbours 4 Fe at 1.93–2.09 Å
O ×1 at 0.9640 0.7115 0.2318; neighbours 4 Fe at 1.93–2.10 Å
O ×1 at 0.9374 0.6855 0.5660; neighbours 4 Fe at 1.93–2.10 Å
O ×1 at 0.2669 0.0169 0.2295; neighbours 4 Fe at 1.93–2.10 Å
O ×1 at 0.3908 0.6328 0.0998; neighbours 4 Fe at 1.87–2.21 Å
O ×1 at 0.0913 0.3223 0.1246; neighbours 3 Fe at 1.80–2.19 Å, 1 Mg at 2.03 Å
O ×1 at 0.6174 0.3509 0.2099; neighbours 3 Fe at 1.91–2.13 Å, 1 Mg at 2.10 Å
Volume 296.9 Å³ per formula unit, formation energy -1.763 eV/atom

### MgFe4O6
Space group R-3 (No. 148), 33 atoms in the conventional cell
Cell: a = 5.103 Å, c = 14.717 Å
Mg ×3 at 0.0000 0.0000 0.0000; neighbours 6 O at 2.03 Å
Fe ×6 at 0.3333 0.6667 0.0228; neighbours 6 O at 1.95–2.21 Å
Fe ×6 at 0.0000 0.0000 0.1735; neighbours 6 O at 2.05–2.20 Å
O ×18 at 0.6837 0.6711 0.2560; neighbours 4 Fe at 1.95–2.21 Å, 1 Mg at 2.03 Å
Volume 110.6 Å³ per formula unit, formation energy -1.791 eV/atom

### MgFe2O3
Space group I4/mmm (No. 139), 12 atoms in the conventional cell
Cell: a = 3.009 Å, c = 12.812 Å
Mg ×2 at 0.0000 0.0000 0.0000; neighbours 6 O at 2.10–2.13 Å
Fe ×4 at 0.0000 0.0000 0.3319; neighbours 6 O at 2.13–2.16 Å
O ×2 at 0.0000 0.0000 0.5000; neighbours 4 Mg at 2.13 Å, 2 Fe at 2.15 Å
O ×4 at 0.5000 0.5000 0.3363; neighbours 1 Mg at 2.10 Å, 5 Fe at 2.13–2.16 Å
Volume 58.0 Å³ per formula unit, formation energy -1.947 eV/atom

### Sr2MgFeOsO6
Space group P1 (No. 1), 11 atoms in the conventional cell
Cell: a = 5.456 Å, b = 5.605 Å, c = 5.701 Å, α = 64.07 °, β = 62.27 °, γ = 79.61 °
Sr ×1 at 0.8349 0.6999 0.7300; neighbours 9 O at 2.46–3.37 Å
Sr ×1 at 0.0896 0.3257 0.2911; neighbours 8 O at 2.45–3.09 Å
Mg ×1 at 0.6812 0.0840 0.0793; neighbours 5 O at 1.95–2.22 Å
Fe ×1 at 0.2586 0.9341 0.9503; neighbours 5 O at 1.96–2.28 Å
Os ×1 at 0.4632 0.5116 0.5110; neighbours 6 O at 1.95–2.10 Å
O ×1 at 0.5778 0.3640 0.2212; neighbours 1 Mg at 1.95 Å, 1 Os at 1.96 Å, 3 Sr at 2.46–2.96 Å
O ×1 at 0.0970 0.2766 0.7686; neighbours 1 Fe at 2.01 Å, 1 Os at 2.10 Å, 1 Mg at 2.22 Å, 3 Sr at 2.52–3.09 Å
O ×1 at 0.6291 0.1697 0.7256; neighbours 1 Mg at 2.00 Å, 1 Os at 2.08 Å, 1 Fe at 2.13 Å, 3 Sr at 2.51–3.37 Å
O ×1 at 0.3451 0.6588 0.7992; neighbours 1 Os at 1.95 Å, 1 Fe at 1.97 Å, 3 Sr at 2.45–2.94 Å
O ×1 at 0.8277 0.7419 0.2574; neighbours 1 Mg at 1.96 Å, 1 Os at 2.08 Å, 1 Fe at 2.28 Å, 3 Sr at 2.49–3.10 Å
O ×1 at 0.3028 0.8648 0.2974; neighbours 1 Fe at 1.96 Å, 1 Os at 2.10 Å, 1 Mg at 2.12 Å, 2 Sr at 2.54–2.63 Å
Volume 138.7 Å³ per formula unit, formation energy -2.165 eV/atom

### MgFeP2O7
Space group P1 (No. 1), 11 atoms in the conventional cell
Cell: a = 5.088 Å, b = 5.589 Å, c = 5.600 Å, α = 74.44 °, β = 81.94 °, γ = 68.28 °
Mg ×1 at 0.8774 0.5093 0.8030; neighbours 5 O at 1.93–2.12 Å
Fe ×1 at 0.0595 0.9014 0.9730; neighbours 5 O at 1.94–2.22 Å
P ×1 at 0.5694 0.7019 0.3127; neighbours 4 O at 1.50–1.63 Å
P ×1 at 0.4270 0.3466 0.7149; neighbours 4 O at 1.50–1.60 Å
O ×1 at 0.5290 0.4167 0.4303; neighbours 2 P at 1.60–1.63 Å
O ×1 at 0.2398 0.1860 0.7391; neighbours 1 P at 1.50 Å, 1 Mg at 2.12 Å, 1 Fe at 2.17 Å
O ×1 at 0.2362 0.6049 0.7844; neighbours 1 P at 1.53 Å, 1 Fe at 2.06 Å, 1 Mg at 2.07 Å
O ×1 at 0.7797 0.6620 0.0907; neighbours 1 P at 1.53 Å, 1 Mg at 1.94 Å, 1 Fe at 2.22 Å
O ×1 at 0.6959 0.7561 0.5096; neighbours 1 P at 1.50 Å, 1 Mg at 1.93 Å
O ×1 at 0.2789 0.8910 0.2355; neighbours 1 P at 1.51 Å, 1 Fe at 1.94 Å
O ×1 at 0.6960 0.2272 0.8599; neighbours 1 P at 1.52 Å, 1 Mg at 2.04 Å, 1 Fe at 2.09 Å
Volume 142.4 Å³ per formula unit, formation energy -2.458 eV/atom

### MgFe4P4O16
Space group Pm (No. 6), 25 atoms in the conventional cell
Cell: a = 4.919 Å, b = 5.785 Å, c = 9.869 Å, β = 91.90 °
Mg ×1 at 0.0694 0.5000 0.9351; neighbours 4 O at 1.94–2.04 Å
Fe ×1 at 0.5503 0.0000 0.2367; neighbours 6 O at 1.90–2.10 Å
Fe ×1 at 0.0686 0.5000 0.2845; neighbours 6 O at 1.99–2.31 Å
Fe ×1 at 0.9337 0.0000 0.7163; neighbours 6 O at 1.94–2.21 Å
Fe ×1 at 0.4764 0.5000 0.7514; neighbours 6 O at 1.90–2.32 Å
P ×1 at 0.3776 0.0000 0.9103; neighbours 4 O at 1.50–1.58 Å
P ×1 at 0.9026 0.5000 0.5845; neighbours 4 O at 1.49–1.58 Å
P ×1 at 0.1222 0.0000 0.4100; neighbours 4 O at 1.51–1.56 Å
P ×1 at 0.6003 0.5000 0.0985; neighbours 4 O at 1.53–1.56 Å
O ×1 at 0.8186 0.5000 0.4383; neighbours 1 P at 1.49 Å, 1 Fe at 1.99 Å
O ×1 at 0.2901 0.5000 0.1027; neighbours 1 P at 1.53 Å, 1 Mg at 1.95 Å, 1 Fe at 2.13 Å
O ×2 at 0.7354 0.7093 0.1680; neighbours 1 P at 1.53 Å, 2 Fe at 2.04–2.31 Å
O ×1 at 0.6758 0.5000 0.9463; neighbours 1 P at 1.56 Å, 1 Mg at 1.94 Å, 1 Fe at 2.13 Å
O ×1 at 0.6680 0.0000 0.8668; neighbours 1 P at 1.50 Å, 1 Fe at 2.01 Å
O ×2 at 0.2155 0.7896 0.8448; neighbours 1 P at 1.58 Å, 1 Mg at 2.04 Å, 2 Fe at 2.21–2.32 Å
O ×2 at 0.7693 0.2943 0.6636; neighbours 1 P at 1.58 Å, 2 Fe at 1.95–2.08 Å
O ×2 at 0.2682 0.2034 0.3384; neighbours 1 P at 1.56 Å, 2 Fe at 2.04–2.10 Å
O ×1 at 0.2056 0.5000 0.6098; neighbours 1 P at 1.50 Å, 1 Fe at 1.90 Å
O ×1 at 0.1715 0.0000 0.5632; neighbours 1 P at 1.52 Å, 1 Fe at 1.94 Å
O ×1 at 0.3434 0.0000 0.0610; neighbours 1 P at 1.50 Å, 1 Fe at 1.98 Å
O ×1 at 0.8188 0.0000 0.3799; neighbours 1 P at 1.51 Å, 1 Fe at 1.90 Å
Volume 280.7 Å³ per formula unit, formation energy -2.287 eV/atom